Crystal structures (computed, ±3 kJ/mol per atom)

### TeO3
Space group R-3c (No. 167), 24 atoms in the conventional cell
Cell: a = 4.874 Å, c = 12.989 Å
Te ×6 at 0.6667 0.3333 0.3333; neighbours 6 O at 1.90 Å
O ×18 at 0.6404 0.0000 0.2500; neighbours 2 Te at 1.90 Å
Volume 44.5 Å³ per formula unit, formation energy -383 kJ/mol
Same arrangement of atoms: CoF3, FeF3, IrF3, RhF3

### TeO3
Space group C2/m (No. 12), 16 atoms in the conventional cell
Cell: a = 5.140 Å, b = 8.891 Å, c = 4.999 Å, β = 109.43 °
Te ×4 at 0.5000 0.8335 0.5000; neighbours 6 O at 1.93 Å
O ×8 at 0.7621 0.6888 0.7267; neighbours 2 Te at 1.93 Å
O ×4 at 0.8053 0.5000 0.2716; neighbours 2 Te at 1.93 Å
Volume 53.9 Å³ per formula unit, formation energy -366 kJ/mol